# Mixtures of solids and their lowest-energy products at 0 K (calculated, from a machine-learned potential)

TcI4 + MgI2: no products of lower energy found
Pm2Se3 + MgSe: no products of lower energy found
SbI3 + AgI: no products of lower energy found

---

Ag2Te + PdTe: no products of lower energy found
3 UF6 + 6 Al ⟶ 4 AlF3 + UAl2 + 2 UF3   -589 ± 12 kcal/mol
LaF3 + PF5: no products of lower energy found
RuBr3 + Os: no products of lower energy found
PtTe2 + Gd2Te3: no products of lower energy found
SrSe + Al: no products of lower energy found
Hg2I2 + 2 NbI5 ⟶ 2 HgI2 + 2 NbI4   -16 ± 3 kcal/mol
AlF3 + PuF4: no products of lower energy found
Tl2Te + Gd2Te3 ⟶ 2 GdTlTe2   -10 ± 6 kcal/mol
Al2Se3 + SiSe2: no products of lower energy found

---

Dy2O3 + Ga: no products of lower energy found
CeBr3 + Ta: no products of lower energy found
2 TbBr3 + 3 Ca -> 2 Tb + 3 CaBr2   -452 ± 20 kJ/mol
Tl2O3 + Ag: no products of lower energy found

---

TaI5 + SmI3: no products of lower energy found
Pm2O3 + Os: no products of lower energy found
HoBr3 + TlBr: no products of lower energy found